Median bond lengths in relaxed crystals (computed)

| bond | neighbours | average length, median (Å) | average length, middle 80% (Å) | crystals | example |
| --- | --- | --- | --- | --- | --- |
| Cs–F | 6 | 2.75 | 2.70–2.94 | 59 | Cs3SbF6 |
| Cs–F | 8 | 3.00 | 2.98–3.40 | 8 | Cs3PdF5 |
| Cs–F | 9 | 3.05 | 3.02–3.08 | 11 | Cs2AgF4 |
| Cs–F | 10 | 3.04 | 3.01–3.15 | 26 | Cs7Fe4F15 |
| Cs–F | 11 | 3.25 | 3.12–3.27 | 5 | Cs2BeF4 |
| Cs–F | 12 | 3.19 | 3.08–3.39 | 270 | Cs2KPrF6 |